LiEuF2 polymorphs (computed, ±0.6 kcal/mol)

A) I4_1/amd, 73.4 Å³ per formula unit, relative energy 19.3 kcal/mol; a = 7.192 Å, c = 11.348 Å
   Li: 2 F at 1.78 Å
   Eu: 4 F at 2.53 Å
   F: 1 Li at 1.78 Å, 2 Eu at 2.53 Å
B) P1, 76.1 Å³ per formula unit, relative energy 0.0 kcal/mol; a = 6.593 Å, b = 6.967 Å, c = 7.642 Å, α = 69.9 °, β = 74.1 °, γ = 69.8 °
   Li: 2 to 4 F at 1.79–2.06 Å
   Eu: 4 to 6 F at 2.34–2.61 Å
   F: 1 to 2 Li at 1.79–2.06 Å, 2 to 3 Eu at 2.34–2.61 Å